Relaxed crystal structure (calculated, ±1.2 kcal/mol per atom)

### Y3Co8Sn4
Space group P6_3mc (No. 186), 30 atoms in the conventional cell
Cell: a = 8.858 Å, c = 7.412 Å
Y ×6 at 0.4729 0.9459 0.4999
Co ×6 at 0.1962 0.0981 0.9732
Co ×2 at 0.0000 0.0000 0.7206
Co ×2 at 0.3333 0.6667 0.8114
Co ×6 at 0.8394 0.6788 0.6676
Sn ×6 at 0.8285 0.6569 0.2921
Sn ×2 at 0.6667 0.3333 0.6791
Volume 251.8 Å³ per formula unit, formation energy -138 kcal/mol
Same arrangement of atoms: Eu3Cu8Sn4, Dy3Co8Sn4, Ca3Cu8Sn4, Sr3Cu8Sn4

---

Relaxed crystal structures (±0.05 eV/atom)

Y5Ir3
Space group P4/ncc (No. 130), 32 atoms in the conventional cell, origin choice 2
Cell: a = 10.851 Å, c = 6.315 Å
Y ×16 at 0.3378 0.0413 0.8787; neighbours 5 Ir at 2.87–3.12 Å, 10 Y at 3.39–4.08 Å
Y ×4 at 0.2500 0.7500 0.0000; neighbours 4 Ir at 2.84 Å, 10 Y at 3.16–4.08 Å
Ir ×8 at 0.4037 0.5963 0.7500; neighbours 8 Y at 2.84–3.12 Å
Ir ×4 at 0.2500 0.2500 0.6241; neighbours 8 Y at 2.90–2.94 Å, 2 Ir at 3.16 Å
Volume 185.9 Å³ per formula unit, formation energy −0.727 eV/atom
Same arrangement of atoms: Ho5Ir3, Tm5Ir3, Tb5Ir3, Sm5Ir3

VSbO4
Space group Cmmm (No. 65), 12 atoms in the conventional cell
Cell: a = 6.413 Å, b = 6.554 Å, c = 3.095 Å
V ×2 at 0.5000 0.0000 0.0000; neighbours 6 O at 2.00 Å
Sb ×2 at 0.0000 0.0000 0.5000; neighbours 6 O at 1.93–2.01 Å
O ×4 at 0.0000 0.8049 0.0000; neighbours 1 V at 2.00 Å, 2 Sb at 2.01 Å
O ×4 at 0.6986 0.0000 0.5000; neighbours 1 Sb at 1.93 Å, 2 V at 2.00 Å
Volume 65.0 Å³ per formula unit, formation energy −2.082 eV/atom

Cs2H6CO6
Space group P2/c (No. 13), 30 atoms in the conventional cell
Cell: a = 6.425 Å, b = 6.781 Å, c = 8.736 Å, β = 90.13 °
Cs ×4 at 0.7466 0.1542 0.0728; neighbours 11 O at 3.02–4.01 Å
H ×4 at 0.6194 0.7361 0.2377; neighbours 1 O at 0.98 Å
H ×4 at 0.7787 0.3941 0.3551; neighbours 1 O at 0.98 Å
H ×4 at 0.7649 0.6612 0.0272; neighbours 1 O at 0.98 Å
C ×2 at 0.0000 0.6703 0.2500; neighbours 3 O at 1.27–1.30 Å
O ×2 at 0.5000 0.8247 0.2500; neighbours 2 H at 0.98 Å, 4 Cs at 3.15–3.23 Å
O ×4 at 0.7419 0.2860 0.4246; neighbours 2 H at 0.98 Å, 5 Cs at 3.20–4.01 Å
O ×4 at 0.8318 0.5723 0.2170; neighbours 1 C at 1.30 Å, 2 Cs at 3.15–3.66 Å
O ×2 at 0.0000 0.8569 0.2500; neighbours 1 C at 1.27 Å, 4 Cs at 3.02–3.26 Å
Volume 190.3 Å³ per formula unit, formation energy −1.488 eV/atom